# Crystal structures (calculated, ±1.2 kcal/mol per atom)

### V4OF11
Space group P-1 (No. 2), 32 atoms in the conventional cell
Cell: a = 5.071 Å, b = 5.313 Å, c = 16.918 Å, α = 88.47 °, β = 81.39 °, γ = 61.94 °
V ×1 at 0.5000 0.5000 0.5000; neighbours 4 F at 1.90 Å, 2 O at 2.00 Å
V ×1 at 0.5000 0.0000 0.0000; neighbours 6 F at 1.90–1.96 Å
V ×2 at 0.2661 0.1420 0.3754; neighbours 1 O at 1.62 Å, 5 F at 1.91–2.04 Å
V ×2 at 0.2478 0.6238 0.8749; neighbours 6 F at 1.90–1.96 Å
V ×2 at 0.0042 0.7532 0.2502; neighbours 6 F at 1.90–1.96 Å
O ×2 at 0.5952 0.6774 0.5867; neighbours 2 V at 1.62–2.00 Å
F ×2 at 0.0801 0.7251 0.5384; neighbours 2 V at 1.90–1.96 Å
F ×2 at 0.5171 0.2006 0.5673; neighbours 2 V at 1.91–1.95 Å
F ×2 at 0.5085 0.6933 0.0624; neighbours 2 V at 1.90–1.96 Å
F ×2 at 0.0703 0.9164 0.3388; neighbours 2 V at 1.90–2.04 Å
F ×2 at 0.0634 0.2212 0.0345; neighbours 2 V at 1.91–1.96 Å
F ×2 at 0.0648 0.4093 0.8405; neighbours 2 V at 1.92 Å
F ×2 at 0.0138 0.4375 0.3105; neighbours 2 V at 1.92 Å
F ×2 at 0.5650 0.9685 0.2829; neighbours 2 V at 1.91–1.96 Å
F ×2 at 0.5700 0.1608 0.0902; neighbours 2 V at 1.92 Å
F ×2 at 0.5582 0.4707 0.7845; neighbours 2 V at 1.90–1.96 Å
F ×2 at 0.0034 0.9435 0.8135; neighbours 2 V at 1.90–1.95 Å
Volume 198.6 Å³ per formula unit, formation energy -1141 kcal/mol

### ZnAs3
Space group Fm-3m (No. 225), 16 atoms in the conventional cell
Cell: a = 6.592 Å
Zn ×4 at 0.0000 0.0000 0.0000; neighbours 8 As at 2.85 Å
As ×8 at 0.7500 0.7500 0.2500; neighbours 4 Zn at 2.85 Å, 4 As at 2.85 Å
As ×4 at 0.0000 0.0000 0.5000; neighbours 8 As at 2.85 Å
Volume 71.6 Å³ per formula unit, formation energy 36 kcal/mol

### CuN2O6
Space group Pbcn (No. 60), 108 atoms in the conventional cell
Cell: a = 14.026 Å, b = 7.498 Å, c = 12.752 Å
Cu ×8 at 0.1850 0.6677 0.2023; neighbours 5 O at 1.94–2.32 Å
Cu ×4 at 0.5000 0.5000 0.5000; neighbours 4 O at 1.96 Å
N ×8 at 0.8586 0.7513 0.4941; neighbours 3 O at 1.21–1.29 Å
N ×8 at 0.3613 0.1636 0.6955; neighbours 3 O at 1.20–1.30 Å
N ×8 at 0.1132 0.7889 0.3815; neighbours 3 O at 1.22–1.27 Å
O ×8 at 0.3920 0.6877 0.1901; neighbours 1 N at 1.20 Å
O ×8 at 0.6263 0.7421 0.0871; neighbours 1 N at 1.21 Å
O ×8 at 0.0880 0.4754 0.1884; neighbours 1 N at 1.26 Å, 1 Cu at 1.99 Å
O ×8 at 0.0945 0.1913 0.9781; neighbours 1 N at 1.27 Å, 1 Cu at 1.97 Å
O ×8 at 0.7287 0.8690 0.2902; neighbours 1 N at 1.30 Å, 2 Cu at 1.94–2.32 Å
O ×8 at 0.4053 0.3499 0.0709; neighbours 1 N at 1.29 Å, 1 Cu at 1.96 Å
O ×8 at 0.6691 0.8367 0.6431; neighbours 1 N at 1.27 Å, 1 Cu at 1.98 Å
O ×8 at 0.7974 0.6493 0.4531; neighbours 1 N at 1.26 Å, 1 Cu at 2.00 Å
O ×8 at 0.9211 0.8867 0.1850; neighbours 1 N at 1.22 Å
Volume 111.8 Å³ per formula unit, formation energy -73 kcal/mol